Relaxed crystal structures (calculated, ±5 kJ/mol per atom)

Ho2Zn17
Space group P6_3/mmc (No. 194), 38 atoms in the conventional cell
Cell: a = 8.907 Å, c = 8.707 Å
Ho ×2 at 0.0000 0.0000 0.2500
Ho ×2 at 0.3333 0.6667 0.7500
Zn ×4 at 0.3333 0.6667 0.3995
Zn ×6 at 0.5000 0.5000 0.5000
Zn ×12 at 0.3289 0.3658 0.2500
Zn ×12 at 0.1620 0.8380 0.5208
Volume 299.1 Å³ per formula unit, formation energy -447 kJ/mol

---

Ho3Zr
Space group I4/mmm (No. 139), 8 atoms in the conventional cell
Cell: a = 4.812 Å, c = 9.604 Å
Ho ×4 at 0.5000 0.0000 0.7500
Ho ×2 at 0.0000 0.0000 0.5000
Zr ×2 at 0.0000 0.0000 0.0000
Volume 111.2 Å³ per formula unit, formation energy 37 kJ/mol

---

I2
Space group I4/mmm (No. 139), 2 atoms in the conventional cell
Cell: a = 3.193 Å, c = 7.190 Å
I ×2 at 0.0000 0.0000 0.0000
Volume 73.3 Å³ per formula unit, formation energy 31 kJ/mol

---

I2
Space group Cmce (No. 64), 8 atoms in the conventional cell
Cell: a = 7.063 Å, b = 4.746 Å, c = 9.581 Å
I ×8 at 0.5000 0.1595 0.1183
Volume 80.3 Å³ per formula unit, formation energy 0 kJ/mol